Relaxed crystal structures (computed, from a machine-learned potential, ±0.03 eV/atom)

Li7CoMn4O12
Space group Cm (No. 8), 48 atoms in the conventional cell
Cell: a = 13.032 Å, b = 2.833 Å, c = 11.587 Å, β = 102.75 °
Li ×2 at 0.3367 0.0000 0.0805; neighbours 6 O at 2.00–2.34 Å
Li ×2 at 0.0018 0.0000 0.2545; neighbours 6 O at 2.07–2.17 Å
Li ×2 at 0.1670 0.5000 0.4260; neighbours 6 O at 1.95–2.27 Å
Li ×2 at 0.1576 0.5000 0.9074; neighbours 6 O at 1.93–2.43 Å
Li ×2 at 0.5000 0.5000 0.7451; neighbours 6 O at 2.04–2.21 Å
Li ×2 at 0.3377 0.0000 0.5943; neighbours 6 O at 1.98–2.36 Å
Li ×2 at 0.1665 0.5000 0.6635; neighbours 6 O at 2.02–2.20 Å
Mn ×2 at 0.4930 0.5000 0.9973; neighbours 6 O at 1.83–2.05 Å
Mn ×2 at 0.0131 0.0000 0.5043; neighbours 6 O at 1.77–2.15 Å
Mn ×2 at 0.1640 0.5000 0.1674; neighbours 6 O at 1.92–2.19 Å
Mn ×2 at 0.3378 0.0000 0.3352; neighbours 6 O at 1.92–2.21 Å
Co ×2 at 0.3109 0.0000 0.8187; neighbours 6 O at 1.77–2.44 Å
O ×2 at 0.4938 0.0000 0.1106; neighbours 3 Mn at 1.93–2.17 Å, 3 Li at 2.00–2.17 Å
O ×2 at 0.1641 0.0000 0.2788; neighbours 3 Mn at 1.92–2.21 Å, 3 Li at 2.07–2.21 Å
O ×2 at 0.3447 0.5000 0.4491; neighbours 3 Mn at 1.92–2.15 Å, 3 Li at 2.22–2.27 Å
O ×2 at 0.3489 0.5000 0.9576; neighbours 1 Mn at 1.83 Å, 3 Li at 2.04–2.43 Å, 2 Co at 2.12 Å
O ×2 at 0.1721 0.0000 0.7984; neighbours 1 Co at 1.77 Å, 5 Li at 1.93–2.19 Å
O ×2 at 0.0018 0.5000 0.6093; neighbours 2 Mn at 1.89 Å, 4 Li at 2.10–2.12 Å
O ×2 at 0.1534 0.0000 0.0507; neighbours 3 Mn at 1.94–2.05 Å, 3 Li at 2.19–2.34 Å
O ×2 at 0.3361 0.5000 0.2202; neighbours 3 Mn at 1.94–2.19 Å, 3 Li at 2.11–2.15 Å
O ×2 at 0.0060 0.5000 0.3878; neighbours 3 Mn at 1.94–2.14 Å, 3 Li at 2.05–2.09 Å
O ×2 at 0.0016 0.5000 0.8921; neighbours 2 Mn at 1.89 Å, 3 Li at 2.00–2.21 Å, 1 Co at 2.44 Å
O ×2 at 0.3394 0.5000 0.7140; neighbours 2 Co at 1.95 Å, 4 Li at 1.98–2.20 Å
O ×2 at 0.1525 0.0000 0.5370; neighbours 1 Mn at 1.77 Å, 5 Li at 1.95–2.36 Å
Volume 208.7 Å³ per formula unit, formation energy -2.051 eV/atom

---

Li6CoMn5O12
Space group P-1 (No. 2), 24 atoms in the conventional cell
Cell: a = 4.947 Å, b = 4.947 Å, c = 9.948 Å, α = 82.41 °, β = 84.06 °, γ = 65.10 °
Li ×2 at 0.3646 0.0480 0.7610; neighbours 5 O at 2.01–2.13 Å
Li ×2 at 0.0302 0.7163 0.7619; neighbours 5 O at 2.02–2.13 Å
Li ×2 at 0.2608 0.6579 0.2433; neighbours 4 O at 2.01–2.06 Å
Mn ×1 at 0.5000 0.0000 0.5000; neighbours 6 O at 1.92–2.24 Å, 2 Mn at 2.78 Å
Mn ×2 at 0.3308 0.3305 0.9999; neighbours 6 O at 1.91–2.26 Å
Mn ×2 at 0.1676 0.6649 0.5025; neighbours 6 O at 1.91–2.26 Å, 2 Mn at 2.78 Å
Co ×1 at 0.0000 0.0000 0.0000; neighbours 6 O at 1.92–1.99 Å
O ×2 at 0.1836 0.9456 0.6145; neighbours 3 Mn at 1.92–2.26 Å, 2 Li at 2.01 Å
O ×2 at 0.0471 0.3241 0.8856; neighbours 2 Mn at 1.91–2.26 Å, 1 Co at 1.92 Å, 3 Li at 2.03–2.13 Å
O ×2 at 0.1484 0.3913 0.3867; neighbours 3 Mn at 1.91–2.24 Å, 2 Li at 2.01–2.03 Å
O ×2 at 0.2861 0.0086 0.1144; neighbours 2 Mn at 1.91–2.25 Å, 1 Co at 1.92 Å, 3 Li at 2.02–2.13 Å
O ×2 at 0.5209 0.2760 0.6126; neighbours 3 Mn at 1.92–2.23 Å, 2 Li at 2.02 Å
O ×2 at 0.3381 0.6947 0.9017; neighbours 2 Mn at 1.95 Å, 1 Co at 1.99 Å, 2 Li at 2.13 Å
Volume 218.6 Å³ per formula unit, formation energy -2.071 eV/atom

---

Li9Co5Mn2O16
Space group Pm (No. 6), 32 atoms in the conventional cell
Cell: a = 4.955 Å, b = 2.811 Å, c = 18.563 Å, β = 94.35 °
Li ×1 at 0.6176 0.0000 0.8688; neighbours 6 O at 1.91–2.21 Å
Li ×1 at 0.7577 0.5000 0.7372; neighbours 6 O at 2.00–2.38 Å
Li ×1 at 0.8788 0.0000 0.6241; neighbours 6 O at 1.98–2.15 Å
Li ×1 at 0.9937 0.5000 0.5022; neighbours 6 O at 2.03–2.15 Å
Li ×1 at 0.1216 0.0000 0.3792; neighbours 6 O at 2.03–2.16 Å
Li ×1 at 0.2499 0.5000 0.2559; neighbours 6 O at 2.03–2.17 Å
Li ×1 at 0.3808 0.0000 0.1311; neighbours 6 O at 2.04–2.11 Å
Li ×1 at 0.5026 0.5000 0.0014; neighbours 6 O at 2.02–2.10 Å
Li ×1 at 0.2568 0.0000 0.7447; neighbours 6 O at 1.96–2.13 Å
Mn ×1 at 0.9993 0.0000 0.0028; neighbours 6 O at 1.91–1.95 Å, 2 Mn at 2.81 Å
Mn ×1 at 0.1320 0.5000 0.8706; neighbours 6 O at 1.74–2.09 Å, 2 Mn at 2.81 Å
Co ×1 at 0.3690 0.5000 0.6247; neighbours 6 O at 1.81–1.96 Å
Co ×1 at 0.4954 0.0000 0.4985; neighbours 6 O at 1.90–1.93 Å
Co ×1 at 0.6226 0.5000 0.3750; neighbours 6 O at 1.91–1.93 Å
Co ×1 at 0.7512 0.0000 0.2515; neighbours 6 O at 1.90–1.93 Å
Co ×1 at 0.8786 0.5000 0.1280; neighbours 6 O at 1.90–1.95 Å
O ×1 at 0.8345 0.5000 0.9445; neighbours 3 Mn at 1.92–2.09 Å, 3 Li at 2.02–2.21 Å
O ×1 at 0.9542 0.0000 0.8202; neighbours 2 Mn at 1.87 Å, 4 Li at 1.95–2.25 Å
O ×1 at 0.0837 0.5000 0.6799; neighbours 1 Co at 1.81 Å, 5 Li at 1.98–2.00 Å
O ×1 at 0.2153 0.0000 0.5627; neighbours 3 Co at 1.90–1.94 Å, 3 Li at 2.06–2.09 Å
O ×1 at 0.3372 0.5000 0.4382; neighbours 3 Co at 1.91–1.93 Å, 3 Li at 2.03–2.15 Å
O ×1 at 0.4660 0.0000 0.3146; neighbours 3 Co at 1.90–1.92 Å, 3 Li at 2.03–2.16 Å
O ×1 at 0.5953 0.5000 0.1911; neighbours 3 Co at 1.90–1.92 Å, 3 Li at 2.04–2.17 Å
O ×1 at 0.7168 0.0000 0.0676; neighbours 1 Mn at 1.91 Å, 2 Co at 1.93 Å, 3 Li at 2.10 Å
O ×1 at 0.4152 0.5000 0.8202; neighbours 1 Mn at 1.74 Å, 5 Li at 1.91–2.38 Å
O ×1 at 0.5457 0.0000 0.6780; neighbours 2 Co at 1.89 Å, 4 Li at 1.96–2.03 Å
O ×1 at 0.6523 0.5000 0.5562; neighbours 3 Co at 1.90–1.96 Å, 3 Li at 2.03–2.15 Å
O ×1 at 0.7796 0.0000 0.4335; neighbours 3 Co at 1.91–1.92 Å, 3 Li at 2.04–2.13 Å
O ×1 at 0.9079 0.5000 0.3101; neighbours 3 Co at 1.91–1.93 Å, 3 Li at 2.03–2.13 Å
O ×1 at 0.0356 0.0000 0.1863; neighbours 3 Co at 1.90–1.93 Å, 3 Li at 2.06–2.14 Å
O ×1 at 0.1698 0.5000 0.0630; neighbours 2 Mn at 1.95 Å, 1 Co at 1.95 Å, 3 Li at 2.08–2.11 Å
O ×1 at 0.2833 0.0000 0.9381; neighbours 3 Mn at 1.92–1.99 Å, 3 Li at 2.08–2.17 Å
Volume 257.8 Å³ per formula unit, formation energy -1.869 eV/atom

* * *

Crystal structures of Li3CoMnO5 (±1.5 kcal/mol)

1) Cm, 81.5 Å³ per formula unit, energy above the lowest 18.9 kcal/mol; a = 9.554 Å, b = 2.808 Å, c = 12.434 Å, β = 102.3 °
   Li: 6 O at 1.91–2.43 Å
   Mn: 6 O at 1.74–2.12 Å, 2 Mn at 2.81 Å
   Co: 6 O at 1.82–1.99 Å
   O: 0 to 3 Mn at 1.74–2.12 Å, 0 to 3 Co at 1.82–1.99 Å, 3 to 5 Li at 1.91–2.43 Å
2) Cm, 84.9 Å³ per formula unit, energy above the lowest 23.8 kcal/mol; a = 23.580 Å, b = 2.835 Å, c = 5.089 Å, β = 93.4 °
   Li: 5 to 6 O at 1.91–2.31 Å
   Mn: 6 O at 1.75–2.10 Å
   Co: 6 O at 1.77–2.41 Å
   O: 0 to 3 Mn at 1.75–2.10 Å, 2 to 5 Li at 1.91–2.31 Å, 0 to 3 Co at 1.77–2.41 Å
3) P-1, 80.1 Å³ per formula unit, energy above the lowest 0.0 kcal/mol; a = 4.872 Å, b = 4.962 Å, c = 7.433 Å, α = 102.4 °, β = 109.1 °, γ = 99.7 °
   Li: 6 O at 1.98–2.16 Å
   Mn: 6 O at 1.89–1.92 Å, 1 Mn at 2.79 Å
   Co: 6 O at 1.90–1.94 Å
   O: 1 to 2 Mn at 1.89–1.92 Å, 3 to 4 Li at 1.98–2.16 Å, 0 to 2 Co at 1.90–1.94 Å
4) P-1, 80.4 Å³ per formula unit, energy above the lowest 5.5 kcal/mol; a = 4.848 Å, b = 4.968 Å, c = 7.474 Å, α = 102.6 °, β = 108.9 °, γ = 99.4 °
   Li: 6 O at 1.97–2.21 Å
   Mn: 6 O at 1.84–1.98 Å
   Co: 6 O at 1.88–1.96 Å
   O: 0 to 2 Mn at 1.84–1.98 Å, 1 to 2 Co at 1.88–1.96 Å, 3 to 4 Li at 1.97–2.21 Å

* * *

Crystal structures of MgCo4Mn2O12 (±3 kcal/mol)

a) Cm, 188.5 Å³ per formula unit, energy above the lowest 2.5 kcal/mol
   Mg: 6 O at 2.09–2.12 Å
   Mn: 6 O at 1.86–1.95 Å
   Co: 6 O at 1.85–1.95 Å
   O: 2 Co at 1.85–1.95 Å, 1 Mn at 1.86–1.95 Å, 0 to 1 Mg at 2.09–2.12 Å
b) P1, 188.3 Å³ per formula unit, energy above the lowest 0.0 kcal/mol
   Mg: 6 O at 2.09–2.12 Å
   Mn: 6 O at 1.86–1.95 Å
   Co: 6 O at 1.85–1.95 Å
   O: 2 Co at 1.85–1.95 Å, 1 Mn at 1.86–1.95 Å, 0 to 1 Mg at 2.09–2.12 Å

* * *

Relaxed crystal structures (±3 kJ/mol per atom)

### Li2CoMn2O6
Space group P-1 (No. 2), 22 atoms in the conventional cell
Cell: a = 5.808 Å, b = 5.820 Å, c = 6.388 Å, α = 74.46 °, β = 76.76 °, γ = 88.36 °
Li ×1 at 0.5000 0.5000 0.5000
Li ×1 at 0.0000 0.5000 0.5000
Li ×2 at 0.1792 0.1512 0.8413
Mn ×2 at 0.1689 0.6736 0.8342
Mn ×2 at 0.6675 0.6796 0.8393
Co ×1 at 0.5000 0.0000 0.5000
Co ×1 at 0.0000 0.0000 0.5000
O ×2 at 0.2495 0.2251 0.4813
O ×2 at 0.7506 0.2271 0.4795
O ×2 at 0.6089 0.5718 0.1570
O ×2 at 0.0765 0.5491 0.1573
O ×2 at 0.5901 0.1082 0.1823
O ×2 at 0.0503 0.0867 0.1817
Volume 101.2 Å³ per formula unit, formation energy -2047 kJ/mol

---

### Li5CoMn2O8
Space group P2/m (No. 10), 16 atoms in the conventional cell
Cell: a = 5.762 Å, b = 2.818 Å, c = 7.971 Å, β = 90.86 °
Li ×1 at 0.5000 0.5000 0.0000
Li ×1 at 0.0000 0.5000 0.5000
Li ×1 at 0.0000 0.5000 0.0000
Li ×2 at 0.2416 0.0000 0.7649
Mn ×2 at 0.7526 0.0000 0.7589
Co ×1 at 0.5000 0.5000 0.5000
O ×2 at 0.5206 0.5000 0.7392
O ×2 at 0.7471 0.0000 0.9809
O ×2 at 0.2752 0.0000 0.4921
O ×2 at 0.0272 0.5000 0.2536
Volume 129.4 Å³ per formula unit, formation energy -3175 kJ/mol

---

### Li4CoMn3O8
Space group P-1 (No. 2), 32 atoms in the conventional cell
Cell: a = 5.795 Å, b = 5.829 Å, c = 10.018 Å, α = 74.95 °, β = 75.02 °, γ = 61.19 °
Li ×1 at 0.5000 0.5000 0.5000
Li ×1 at 0.0000 0.0000 0.0000
Li ×2 at 0.2406 0.7435 0.7584
Li ×1 at 0.5000 0.0000 0.5000
Li ×1 at 0.0000 0.5000 0.0000
Li ×2 at 0.2579 0.2591 0.7406
Mn ×1 at 0.5000 0.0000 0.0000
Mn ×2 at 0.2538 0.7476 0.2493
Mn ×1 at 0.5000 0.5000 0.0000
Mn ×1 at 0.0000 0.5000 0.5000
Mn ×1 at 0.0000 0.0000 0.5000
Co ×2 at 0.7542 0.7461 0.7496
O ×2 at 0.8729 0.8578 0.3947
O ×2 at 0.3637 0.3987 0.8832
O ×2 at 0.6573 0.1189 0.6246
O ×2 at 0.1606 0.6210 0.1210
O ×2 at 0.8794 0.3920 0.3788
O ×2 at 0.3914 0.8524 0.8891
O ×2 at 0.6622 0.5890 0.6224
O ×2 at 0.1584 0.0865 0.1260
Volume 141.4 Å³ per formula unit, formation energy -3172 kJ/mol

---

### Li9Co5Mn2O16
Space group Cm (No. 8), 64 atoms in the conventional cell
Cell: a = 9.521 Å, b = 2.799 Å, c = 19.861 Å, β = 98.94 °
Li ×2 at 0.7668 0.0000 0.0800
Li ×2 at 0.7632 0.5000 0.1965
Li ×2 at 0.7611 0.0000 0.3191
Li ×2 at 0.7578 0.5000 0.4401
Li ×2 at 0.2583 0.5000 0.5639
Li ×2 at 0.2264 0.0000 0.6736
Li ×2 at 0.2315 0.5000 0.7987
Li ×2 at 0.2352 0.0000 0.9294
Li ×2 at 0.9895 0.5000 0.6215
Mn ×2 at 0.5037 0.5000 0.0048
Mn ×2 at 0.9806 0.5000 0.8684
Co ×2 at 0.0170 0.5000 0.1325
Co ×2 at 0.0119 0.0000 0.2543
Co ×2 at 0.0076 0.5000 0.3762
Co ×2 at 0.0064 0.0000 0.5009
Co ×2 at 0.9822 0.0000 0.7420
O ×2 at 0.8981 0.5000 0.0404
O ×2 at 0.9070 0.0000 0.1636
O ×2 at 0.9015 0.5000 0.2852
O ×2 at 0.8981 0.0000 0.4073
O ×2 at 0.8921 0.5000 0.5246
O ×2 at 0.8670 0.0000 0.6610
O ×2 at 0.3746 0.0000 0.7818
O ×2 at 0.3690 0.5000 0.8998
O ×2 at 0.6314 0.5000 0.1026
O ×2 at 0.6212 0.0000 0.2216
O ×2 at 0.1179 0.0000 0.3436
O ×2 at 0.1129 0.5000 0.4649
O ×2 at 0.1170 0.0000 0.5812
O ×2 at 0.0945 0.5000 0.7177
O ×2 at 0.0949 0.0000 0.8408
O ×2 at 0.1009 0.5000 0.9622
Volume 261.4 Å³ per formula unit, formation energy -5670 kJ/mol

---

### Li9Co5Mn2O16
Space group P1 (No. 1), 32 atoms in the conventional cell
Cell: a = 4.859 Å, b = 5.688 Å, c = 9.786 Å, α = 88.99 °, β = 80.53 °, γ = 73.44 °
Li ×1 at 0.5025 0.6176 0.8715
Li ×1 at 0.9893 0.7533 0.7557
Li ×1 at 0.0168 0.4924 0.9877
Li ×1 at 0.5017 0.8872 0.6430
Li ×1 at 0.9956 0.0057 0.5099
Li ×1 at 0.4992 0.1253 0.3773
Li ×1 at 0.0026 0.2469 0.2455
Li ×1 at 0.4944 0.3676 0.1100
Li ×1 at 0.5007 0.1275 0.8716
Mn ×1 at 0.0009 0.0028 0.9950
Mn ×1 at 0.4996 0.6253 0.3757
Co ×1 at 0.9992 0.2498 0.7509
Co ×1 at 0.4986 0.3743 0.6273
Co ×1 at 0.9989 0.5009 0.5011
Co ×1 at 0.0004 0.7499 0.2494
Co ×1 at 0.5014 0.8748 0.1238
O ×1 at 0.2220 0.9502 0.8204
O ×1 at 0.7474 0.0867 0.6859
O ×1 at 0.7536 0.8215 0.9525
O ×1 at 0.2374 0.2148 0.5696
O ×1 at 0.7411 0.3370 0.4413
O ×1 at 0.2432 0.4603 0.3205
O ×1 at 0.7406 0.5837 0.1984
O ×1 at 0.2430 0.7080 0.0720
O ×1 at 0.7780 0.2943 0.9351
O ×1 at 0.2506 0.4285 0.7984
O ×1 at 0.2481 0.1619 0.0649
O ×1 at 0.7601 0.5395 0.6775
O ×1 at 0.2586 0.6692 0.5515
O ×1 at 0.7563 0.7913 0.4285
O ×1 at 0.2592 0.9137 0.3071
O ×1 at 0.7590 0.0380 0.1811
Volume 255.6 Å³ per formula unit, formation energy -5882 kJ/mol

---

### Li9Co5Mn2O16
Space group Pm (No. 6), 32 atoms in the conventional cell
Cell: a = 7.949 Å, b = 2.816 Å, c = 11.502 Å, β = 90.86 °
Li ×1 at 0.0056 0.5000 0.2617
Li ×1 at 0.7698 0.0000 0.6215
Li ×1 at 0.4973 0.5000 0.9970
Li ×1 at 0.2374 0.0000 0.3914
Li ×1 at 0.0040 0.5000 0.7341
Li ×1 at 0.7423 0.0000 0.1279
Li ×1 at 0.4951 0.5000 0.5046
Li ×1 at 0.2541 0.0000 0.8631
Li ×1 at 0.0050 0.5000 0.5062
Mn ×1 at 0.0001 0.5000 0.9996
Mn ×1 at 0.7566 0.0000 0.3763
Co ×1 at 0.5021 0.5000 0.7498
Co ×1 at 0.2491 0.0000 0.1248
Co ×1 at 0.7503 0.0000 0.8744
Co ×1 at 0.4959 0.5000 0.2493
Co ×1 at 0.2464 0.0000 0.6242
O ×1 at 0.0051 0.0000 0.1132
O ×1 at 0.7437 0.5000 0.4847
O ×1 at 0.5128 0.0000 0.8654
O ×1 at 0.2575 0.5000 0.2352
O ×1 at 0.0140 0.0000 0.6269
O ×1 at 0.7607 0.5000 0.9911
O ×1 at 0.5048 0.0000 0.3603
O ×1 at 0.2634 0.5000 0.7406
O ×1 at 0.9797 0.0000 0.3705
O ×1 at 0.7423 0.5000 0.7644
O ×1 at 0.4867 0.0000 0.1345
O ×1 at 0.2533 0.5000 0.5140
O ×1 at 0.9945 0.0000 0.8873
O ×1 at 0.7367 0.5000 0.2581
O ×1 at 0.4949 0.0000 0.6391
O ×1 at 0.2388 0.5000 0.0090
Volume 257.5 Å³ per formula unit, formation energy -5792 kJ/mol